Relaxed crystal structures (calculated, machine-learned potential, ±0.9 kcal/mol per atom)

Sr9Ni7O21
Space group P1 (No. 1), 74 atoms in the conventional cell
Cell: a = 9.422 Å, b = 9.446 Å, c = 13.070 Å, α = 89.97 °, β = 68.91 °, γ = 60.12 °
Sr: neighbours 9 to 10 O at 2.37–3.19 Å
Ni: neighbours 4 to 6 O at 1.81–2.21 Å
O: neighbours 1 to 2 Ni at 1.81–2.21 Å, 4 Sr at 2.37–3.19 Å
Volume 458.9 Å³ per formula unit, formation energy -1815 kcal/mol

---

Sr4Ni3O9
Space group P321 (No. 150), 48 atoms in the conventional cell
Cell: a = 9.405 Å, c = 7.750 Å
Sr ×6 at 0.0254 0.6932 0.2497; neighbours 9 O at 2.42–2.87 Å
Sr ×3 at 0.0000 0.3607 0.0000; neighbours 8 O at 2.45–2.66 Å
Sr ×3 at 0.0000 0.3329 0.5000; neighbours 10 O at 2.53–2.85 Å
Ni ×2 at 0.3333 0.6667 0.4179; neighbours 6 O at 1.83–1.92 Å
Ni ×2 at 0.3333 0.6667 0.0977; neighbours 6 O at 1.85–1.91 Å
Ni ×1 at 0.0000 0.0000 0.0000; neighbours 6 O at 2.15 Å
Ni ×2 at 0.0000 0.0000 0.3407; neighbours 6 O at 1.86–1.88 Å
Ni ×2 at 0.3333 0.6667 0.7521; neighbours 6 O at 2.08–2.18 Å
O ×3 at 0.0000 0.8489 0.5000; neighbours 2 Ni at 1.88 Å, 4 Sr at 2.51–2.72 Å
O ×6 at 0.1526 0.9875 0.8012; neighbours 2 Ni at 1.86–2.15 Å, 4 Sr at 2.45–2.85 Å
O ×6 at 0.1833 0.6835 0.9570; neighbours 2 Ni at 1.85–2.18 Å, 4 Sr at 2.48–2.74 Å
O ×6 at 0.1816 0.6736 0.5603; neighbours 2 Ni at 1.83–2.08 Å, 4 Sr at 2.42–2.87 Å
O ×6 at 0.1716 0.5189 0.2572; neighbours 2 Ni at 1.91 Å, 4 Sr at 2.53–2.63 Å
Volume 197.9 Å³ per formula unit, formation energy -797 kcal/mol

---

Sr2NiTbO6
Space group Fm-3m (No. 225), 40 atoms in the conventional cell
Cell: a = 7.911 Å
Sr ×8 at 0.7500 0.2500 0.2500; neighbours 12 O at 2.80 Å
Tb ×4 at 0.0000 0.5000 0.5000; neighbours 6 O at 2.09 Å
Ni ×4 at 0.0000 0.0000 0.5000; neighbours 6 O at 1.86 Å
O ×24 at 0.7356 0.0000 0.0000; neighbours 1 Ni at 1.86 Å, 1 Tb at 2.09 Å, 4 Sr at 2.80 Å
Volume 123.8 Å³ per formula unit, formation energy -594 kcal/mol

---

Sr2NiTeO6
Space group I4/m (No. 87), 20 atoms in the conventional cell
Cell: a = 5.526 Å, c = 7.984 Å
Sr ×4 at 0.0000 0.5000 0.2500; neighbours 12 O at 2.58–3.02 Å
Ni ×2 at 0.0000 0.0000 0.0000; neighbours 6 O at 2.05–2.08 Å
Te ×2 at 0.5000 0.5000 0.0000; neighbours 6 O at 1.91 Å
O ×4 at 0.0000 0.0000 0.2604; neighbours 1 Te at 1.91 Å, 1 Ni at 2.08 Å, 4 Sr at 2.76 Å
O ×8 at 0.2811 0.7998 0.5000; neighbours 1 Te at 1.91 Å, 1 Ni at 2.05 Å, 4 Sr at 2.58–3.02 Å
Volume 121.9 Å³ per formula unit, formation energy -516 kcal/mol

---

Sr12Ni5Tm3O24
Space group P1 (No. 1), 44 atoms in the conventional cell
Cell: a = 6.640 Å, b = 6.642 Å, c = 13.394 Å, α = 92.24 °, β = 92.47 °, γ = 92.66 °
Sr ×1 at 0.8841 0.1158 0.0013; neighbours 8 O at 2.52–2.74 Å
Sr ×1 at 0.8817 0.1199 0.4980; neighbours 8 O at 2.45–2.72 Å
Sr ×1 at 0.6121 0.7570 0.8193; neighbours 8 O at 2.53–2.73 Å
Sr ×1 at 0.6253 0.7459 0.3151; neighbours 8 O at 2.44–2.71 Å
Sr ×1 at 0.2529 0.3809 0.6859; neighbours 8 O at 2.43–2.71 Å
Sr ×1 at 0.2457 0.3864 0.1844; neighbours 8 O at 2.55–2.72 Å
Sr ×1 at 0.3768 0.2549 0.9392; neighbours 8 O at 2.44–2.67 Å
Sr ×1 at 0.3754 0.2438 0.4323; neighbours 8 O at 2.44–2.71 Å
Sr ×1 at 0.7461 0.6213 0.0632; neighbours 8 O at 2.44–2.70 Å
Sr ×1 at 0.7551 0.6203 0.5621; neighbours 8 O at 2.56–2.68 Å
Sr ×1 at 0.1260 0.8844 0.7546; neighbours 8 O at 2.57–2.69 Å
Sr ×1 at 0.1181 0.8704 0.2460; neighbours 8 O at 2.46–2.69 Å
Tm ×1 at 0.2538 0.7443 0.4967; neighbours 6 O at 2.18–2.30 Å
Tm ×1 at 0.7456 0.2522 0.7513; neighbours 6 O at 2.17–2.24 Å
Tm ×1 at 0.7518 0.2507 0.2515; neighbours 6 O at 2.17–2.27 Å
Ni ×1 at 0.0015 0.5072 0.8779; neighbours 6 O at 1.89–1.96 Å
Ni ×1 at 0.0018 0.4966 0.3741; neighbours 6 O at 2.07–2.13 Å
Ni ×1 at 0.4947 0.9968 0.1214; neighbours 6 O at 1.90–1.94 Å
Ni ×1 at 0.5025 0.9990 0.6259; neighbours 6 O at 1.93–2.17 Å
Ni ×1 at 0.2500 0.7518 0.0003; neighbours 6 O at 2.11–2.18 Å
O ×1 at 0.9637 0.7801 0.9175; neighbours 2 Ni at 1.90–2.18 Å, 4 Sr at 2.54–2.70 Å
O ×1 at 0.9623 0.7935 0.4225; neighbours 1 Ni at 2.08 Å, 1 Tm at 2.18 Å, 4 Sr at 2.45–2.68 Å
O ×1 at 0.2752 0.5887 0.8600; neighbours 2 Ni at 1.90–2.15 Å, 4 Sr at 2.54–2.67 Å
O ×1 at 0.2967 0.5894 0.3495; neighbours 1 Ni at 2.07 Å, 1 Tm at 2.22 Å, 4 Sr at 2.44–2.66 Å
O ×1 at 0.0811 0.4666 0.0125; neighbours 2 Ni at 1.89–2.17 Å, 4 Sr at 2.59–2.67 Å
O ×1 at 0.0971 0.4533 0.5247; neighbours 1 Ni at 2.12 Å, 1 Tm at 2.20 Å, 4 Sr at 2.43–2.68 Å
O ×1 at 0.4594 0.0977 0.7797; neighbours 1 Ni at 2.17 Å, 1 Tm at 2.17 Å, 4 Sr at 2.44–2.70 Å
O ×1 at 0.4533 0.0775 0.2585; neighbours 1 Ni at 1.93 Å, 1 Tm at 2.25 Å, 4 Sr at 2.56–2.72 Å
O ×1 at 0.5809 0.2757 0.1024; neighbours 1 Ni at 1.94 Å, 1 Tm at 2.27 Å, 4 Sr at 2.52–2.71 Å
O ×1 at 0.5861 0.2830 0.6056; neighbours 1 Ni at 1.97 Å, 1 Tm at 2.20 Å, 4 Sr at 2.56–2.72 Å
O ×1 at 0.7832 0.9596 0.6714; neighbours 1 Ni at 1.97 Å, 1 Tm at 2.21 Å, 4 Sr at 2.57–2.70 Å
O ×1 at 0.7725 0.9564 0.1623; neighbours 1 Ni at 1.94 Å, 1 Tm at 2.26 Å, 4 Sr at 2.54–2.71 Å
O ×1 at 0.0401 0.2263 0.8359; neighbours 1 Ni at 1.96 Å, 1 Tm at 2.23 Å, 4 Sr at 2.57–2.71 Å
O ×1 at 0.0433 0.1987 0.3236; neighbours 1 Ni at 2.10 Å, 1 Tm at 2.17 Å, 4 Sr at 2.46–2.67 Å
O ×1 at 0.7229 0.4219 0.8979; neighbours 1 Ni at 1.94 Å, 1 Tm at 2.24 Å, 4 Sr at 2.53–2.74 Å
O ×1 at 0.7035 0.3995 0.3964; neighbours 1 Ni at 2.09 Å, 1 Tm at 2.19 Å, 4 Sr at 2.44–2.65 Å
O ×1 at 0.9163 0.5493 0.7395; neighbours 1 Ni at 1.95 Å, 1 Tm at 2.24 Å, 4 Sr at 2.57–2.73 Å
O ×1 at 0.9035 0.5392 0.2233; neighbours 1 Ni at 2.13 Å, 1 Tm at 2.18 Å, 4 Sr at 2.44–2.67 Å
O ×1 at 0.5346 0.9193 0.9862; neighbours 2 Ni at 1.90–2.17 Å, 4 Sr at 2.53–2.69 Å
O ×1 at 0.5464 0.9078 0.4762; neighbours 1 Ni at 2.11 Å, 1 Tm at 2.21 Å, 4 Sr at 2.46–2.68 Å
O ×1 at 0.4192 0.7205 0.6498; neighbours 1 Ni at 1.95 Å, 1 Tm at 2.30 Å, 4 Sr at 2.54–2.69 Å
O ×1 at 0.4125 0.7226 0.1371; neighbours 2 Ni at 1.90–2.11 Å, 4 Sr at 2.56–2.71 Å
O ×1 at 0.2203 0.0353 0.0810; neighbours 2 Ni at 1.91–2.16 Å, 4 Sr at 2.52–2.66 Å
O ×1 at 0.2252 0.0386 0.5859; neighbours 1 Ni at 1.93 Å, 1 Tm at 2.27 Å, 4 Sr at 2.59–2.71 Å
Volume 589.1 Å³ per formula unit, formation energy -2761 kcal/mol

---

Sr2NiUO6
Space group P2_1/c (No. 14), 20 atoms in the conventional cell
Cell: a = 5.750 Å, b = 5.754 Å, c = 9.920 Å, β = 125.16 °
Sr ×4 at 0.2419 0.4698 0.7482; neighbours 11 O at 2.53–3.37 Å
U ×2 at 0.5000 0.5000 0.5000; neighbours 6 O at 2.06 Å
Ni ×2 at 0.0000 0.0000 0.5000; neighbours 6 O at 2.07 Å
O ×4 at 0.3194 0.4856 0.2502; neighbours 1 U at 2.06 Å, 1 Ni at 2.07 Å, 4 Sr at 2.53–3.25 Å
O ×4 at 0.8187 0.7845 0.0350; neighbours 1 U at 2.07 Å, 1 Ni at 2.07 Å, 3 Sr at 2.54–2.83 Å
O ×4 at 0.2473 0.7169 0.9628; neighbours 1 U at 2.07 Å, 1 Ni at 2.08 Å, 4 Sr at 2.55–3.37 Å
Volume 134.1 Å³ per formula unit, formation energy -692 kcal/mol

---

Sr2NiV11O22
Space group Amm2 (No. 38), 72 atoms in the conventional cell
Cell: a = 13.007 Å, b = 5.732 Å, c = 10.060 Å
Sr ×2 at 0.5000 0.0000 0.6670; neighbours 12 O at 2.68–2.91 Å
Sr ×2 at 0.0000 0.5000 0.8377; neighbours 12 O at 2.73–2.99 Å
V ×8 at 0.2504 0.2490 0.7500; neighbours 6 O at 1.93–2.03 Å, 1 V at 2.85 Å
V ×4 at 0.2502 0.0000 0.5001; neighbours 6 O at 1.95–2.06 Å
V ×4 at 0.3951 0.5000 0.5011; neighbours 6 O at 1.91–2.09 Å, 1 V at 2.73 Å
V ×4 at 0.0985 0.5000 0.5001; neighbours 6 O at 1.93–1.96 Å, 1 V at 2.56 Å
V ×2 at 0.5000 0.5000 0.8318; neighbours 5 O at 1.75–2.07 Å
Ni ×2 at 0.0000 0.0000 0.6689; neighbours 5 O at 1.88–2.16 Å
O ×4 at 0.8337 0.0000 0.6678; neighbours 3 V at 1.98–2.01 Å, 1 Ni at 2.16 Å
O ×4 at 0.6594 0.5000 0.8321; neighbours 4 V at 2.03–2.07 Å
O ×8 at 0.3332 0.7613 0.5877; neighbours 3 V at 1.91–1.96 Å, 1 Sr at 2.69 Å
O ×4 at 0.3329 0.0000 0.8234; neighbours 3 V at 1.93–1.96 Å, 1 Sr at 2.68 Å
O ×8 at 0.1706 0.7439 0.9124; neighbours 3 V at 1.94–1.95 Å, 1 Sr at 2.73 Å
O ×4 at 0.1692 0.5000 0.6717; neighbours 3 V at 1.95 Å, 1 Sr at 2.76 Å
O ×4 at 0.0000 0.7211 0.5682; neighbours 1 Ni at 1.89 Å, 2 V at 1.93 Å, 2 Sr at 2.82–2.99 Å
O ×2 at 0.0000 0.0000 0.8554; neighbours 1 Ni at 1.88 Å, 2 V at 1.94 Å, 2 Sr at 2.87 Å
O ×4 at 0.5000 0.7726 0.9255; neighbours 3 V at 1.82–2.03 Å, 2 Sr at 2.89–2.91 Å
O ×2 at 0.5000 0.5000 0.6582; neighbours 3 V at 1.75–2.09 Å, 2 Sr at 2.87 Å
Volume 375.0 Å³ per formula unit, formation energy -2146 kcal/mol

---

Sr2NiWO6
Space group I4/m (No. 87), 20 atoms in the conventional cell
Cell: a = 5.523 Å, c = 7.923 Å
Sr ×4 at 0.0000 0.5000 0.2500; neighbours 12 O at 2.59–2.99 Å
Ni ×2 at 0.5000 0.5000 0.0000; neighbours 6 O at 2.04 Å
W ×2 at 0.5000 0.5000 0.5000; neighbours 6 O at 1.91 Å
O ×4 at 0.5000 0.5000 0.2584; neighbours 1 W at 1.91 Å, 1 Ni at 2.05 Å, 4 Sr at 2.76 Å
O ×8 at 0.7224 0.2057 0.0000; neighbours 1 W at 1.91 Å, 1 Ni at 2.04 Å, 4 Sr at 2.59–2.99 Å
Volume 120.8 Å³ per formula unit, formation energy -613 kcal/mol

* * *

Relaxed crystal structures (±3 kJ/mol per atom)

Sr2NiWO6
Space group Fm-3m (No. 225), 40 atoms in the conventional cell
Cell: a = 7.854 Å
Sr ×8 at 0.2500 0.7500 0.7500
Ni ×4 at 0.0000 0.5000 0.0000
W ×4 at 0.0000 0.0000 0.0000
O ×24 at 0.0000 0.5000 0.2575
Volume 121.1 Å³ per formula unit, formation energy -2559 kJ/mol
Same arrangement of atoms: Cs2NaCrCl6, K2TlHgF6, Sr2SmBiO6, Ba2CaOsO6

Zn2NiTa2O8
Space group C2/c (No. 15), 52 atoms in the conventional cell
Cell: a = 18.821 Å, b = 5.843 Å, c = 5.190 Å, β = 90.17 °
Ta ×8 at 0.6132 0.6616 0.2595
Zn ×8 at 0.7809 0.6570 0.2356
Ni ×4 at 0.5000 0.1418 0.2500
O ×8 at 0.5674 0.6180 0.9221
O ×8 at 0.5579 0.8804 0.4136
O ×8 at 0.6784 0.5998 0.5587
O ×8 at 0.6925 0.1466 0.6345
Volume 142.7 Å³ per formula unit, formation energy -3048 kJ/mol

NiTbO3
Space group R-3 (No. 148), 30 atoms in the conventional cell
Cell: a = 5.401 Å, c = 12.440 Å
Tb ×6 at 0.0000 0.0000 0.7532
Ni ×3 at 0.3333 0.6667 0.6667
Ni ×3 at 0.0000 0.0000 0.5000
O ×18 at 0.2599 0.9134 0.5830
Volume 52.4 Å³ per formula unit, formation energy -1202 kJ/mol
Same arrangement of atoms: BaBiO3, NiPrO3

NiTbO3
Space group P2_1/c (No. 14), 20 atoms in the conventional cell
Cell: a = 5.173 Å, b = 5.538 Å, c = 9.017 Å, β = 124.86 °
Tb ×4 at 0.7696 0.0744 0.2501
Ni ×2 at 0.0000 0.5000 0.5000
Ni ×2 at 0.5000 0.5000 0.0000
O ×4 at 0.3565 0.5298 0.7557
O ×4 at 0.7390 0.7982 0.0518
O ×4 at 0.1494 0.8102 0.4507
Volume 53.0 Å³ per formula unit, formation energy -1226 kJ/mol